Mixtures of solids and their lowest-energy products at 0 K (computed, from a machine-learned potential)

SrSe + Er2Se3 = SrEr2Se4
Formation energies (kJ/mol): SrSe -459.49; Er2Se3 -1042.34; SrEr2Se4 -1533.31.
ΔE = 1×(-1533.31) − 1×(-459.49) − 1×(-1042.34) ≈ -31 ± 20 kJ/mol

6 HBr + 2 Ce = 3 H2 + 2 CeBr3
Formation energies (kJ/mol): HBr -55.82; Ce 0.00; H2 0.00; CeBr3 -865.16.
ΔE = 3×(0.00) + 2×(-865.16) − 6×(-55.82) − 2×(0.00) ≈ -1395 ± 70 kJ/mol

EuSe + Gd2Se3: no products of lower energy found

Cr2O3 + In: no products of lower energy found